Crystal structures of LiVSiO5 (computed, machine-learned potential, ±1.2 kcal/mol)

1) Cmme, 87.6 Å³ per formula unit, energy above the lowest 3.6 kcal/mol; a = 8.797 Å, b = 8.831 Å, c = 4.508 Å
   Li: 6 O at 2.02–2.48 Å
   V: 5 O at 1.59–1.87 Å
   Si: 4 O at 1.63 Å
   O: 0 to 1 Si at 1.63 Å, 1 V at 1.59–1.87 Å, 1 to 2 Li at 2.02–2.48 Å

2) P2_1/m, 88.8 Å³ per formula unit, energy above the lowest 0.0 kcal/mol; a = 4.556 Å, b = 6.189 Å, c = 6.308 Å, β = 93.2 °
   Li: 6 O at 1.98–2.32 Å
   V: 5 O at 1.60–2.03 Å
   Si: 4 O at 1.62–1.63 Å
   O: 0 to 1 Si at 1.62–1.63 Å, 1 V at 1.60–2.03 Å, 0 to 2 Li at 1.98–2.32 Å

3) Pmc2_1, 89.3 Å³ per formula unit, energy above the lowest 8.2 kcal/mol; a = 8.844 Å, b = 4.395 Å, c = 9.190 Å
   Li: 5 O at 1.96–2.34 Å
   V: 5 O at 1.59–1.90 Å
   Si: 4 O at 1.62 Å
   O: 1 V at 1.59–1.90 Å, 1 Li at 1.96–2.34 Å, 0 to 1 Si at 1.62 Å

Crystal structures of LiVTeO5 (±7 meV/atom)

A) P2_12_12_1, 103.0 Å³ per formula unit, energy above the lowest 0 meV/atom
   Li: 5 O at 1.94–2.12 Å
   V: 5 O at 1.64–2.05 Å
   Te: 3 O at 1.85–1.90 Å
   O: 1 Te at 1.90 Å, 1 V at 1.93 Å
   O: 1 V at 1.66 Å, 1 Li at 2.07 Å
   O: 1 V at 1.88 Å, 1 Te at 1.90 Å, 1 Li at 2.12 Å
   O: 1 Te at 1.85 Å, 1 Li at 1.94 Å, 1 V at 2.05 Å
   O: 1 V at 1.64 Å, 2 Li at 2.04–2.09 Å

B) P2_12_12_1, 102.6 Å³ per formula unit, energy above the lowest 34 meV/atom
   Li: 5 O at 1.95–2.19 Å
   V: 5 O at 1.64–2.00 Å
   Te: 4 O at 1.87–2.43 Å
   O: 1 Te at 1.90 Å, 1 V at 1.95 Å, 1 Li at 2.19 Å
   O: 1 Te at 1.87 Å, 1 Li at 1.97 Å, 1 V at 2.00 Å
   O: 1 V at 1.66 Å, 1 Te at 2.43 Å
   O: 1 V at 1.64 Å, 2 Li at 2.07–2.09 Å
   O: 1 V at 1.92 Å, 1 Te at 1.92 Å, 1 Li at 1.95 Å

C) Pnma, 102.4 Å³ per formula unit, energy above the lowest 23 meV/atom
   Li: 6 O at 2.05–2.14 Å
   V: 4 O at 1.63–1.85 Å
   Te: 3 O at 1.83–1.90 Å
   O: 1 V at 1.63 Å, 2 Li at 2.11 Å
   O: 1 V at 1.64 Å
   O: 1 V at 1.85 Å, 1 Te at 1.90 Å, 1 Li at 2.14 Å
   O: 1 Te at 1.83 Å, 2 Li at 2.05 Å

Crystal structures of LiVWO6 (±6 kJ/mol)

a) P-1, 103.3 Å³ per formula unit, relative energy 0.0 kJ/mol; a = 4.998 Å, b = 6.686 Å, c = 7.177 Å, α = 65.9 °, β = 71.1 °, γ = 78.9 °
   Li: 6 O at 1.93–2.36 Å
   V: 6 O at 1.61–2.45 Å
   W: 6 O at 1.73–2.33 Å
   O: 0 to 2 W at 1.73–2.33 Å, 0 to 2 Li at 1.93–2.36 Å, 0 to 2 V at 1.61–2.45 Å
b) Cm, 103.1 Å³ per formula unit, relative energy 8.4 kJ/mol; a = 9.268 Å, b = 3.672 Å, c = 6.555 Å, β = 112.4 °
   Li: 6 O at 1.98–2.35 Å
   V: 6 O at 1.61–2.46 Å
   W: 6 O at 1.72–2.32 Å
   O: 0 to 2 V at 1.61–2.46 Å, 0 to 2 Li at 1.98–2.35 Å, 0 to 2 W at 1.72–2.32 Å

Crystal structures of LiWP2O7 (±1.7 kcal/mol)

a) P2_1/c, 121.3 Å³ per formula unit, relative energy 14.7 kcal/mol
   Li: 5 O at 1.90–2.48 Å
   P: 4 O at 1.47–1.59 Å
   W: 6 O at 2.09–2.17 Å
   O: 1 to 2 P at 1.47–1.59 Å, 0 to 1 Li at 1.90–2.48 Å, 0 to 2 W at 2.09–2.17 Å
b) P-1, 124.1 Å³ per formula unit, relative energy 0.0 kcal/mol
   Li: 4 O at 1.89–2.30 Å
   P: 4 O at 1.48–1.61 Å
   W: 6 O at 2.07–2.13 Å, 1 W at 2.50 Å
   O: 1 to 2 P at 1.48–1.61 Å, 0 to 2 W at 2.07–2.13 Å, 0 to 2 Li at 1.89–2.30 Å
c) P2_1, 136.3 Å³ per formula unit, relative energy 11.8 kcal/mol
   Li: 4 O at 1.95–2.05 Å
   P: 4 O at 1.50–1.61 Å
   W: 6 O at 2.08–2.14 Å
   O: 1 to 2 P at 1.50–1.61 Å, 0 to 1 W at 2.08–2.14 Å, 0 to 1 Li at 1.95–2.05 Å